Relaxed crystal structure (computed, from a machine-learned potential, ±0.05 eV per atom)

### KMg14V
Space group Amm2 (No. 38), 32 atoms in the conventional cell
Cell: a = 10.418 Å, b = 6.501 Å, c = 11.192 Å
K ×2; neighbours 10 Mg at 3.21–3.31 Å, 2 V at 3.26 Å
Mg ×2; neighbours 12 Mg at 3.14–3.29 Å
Mg ×2; neighbours 12 Mg at 3.12–3.27 Å
Mg ×4; neighbours 2 V at 3.09–3.38 Å, 8 Mg at 3.14–3.34 Å, 2 K at 3.21–3.26 Å
Mg ×4; neighbours 12 Mg at 3.08–3.33 Å
Mg ×8; neighbours 10 Mg at 3.13–3.37 Å, 1 V at 3.20 Å, 1 K at 3.31 Å
Mg ×4; neighbours 1 V at 3.10 Å, 11 Mg at 3.14–3.32 Å
Mg ×4; neighbours 11 Mg at 3.08–3.34 Å, 1 K at 3.30 Å
V ×2; neighbours 10 Mg at 3.09–3.38 Å, 2 K at 3.26 Å
Volume 379.0 Å³ per formula unit, formation energy 3.17 eV per formula unit